## Lowest-energy products of mixtures of solids, 0 K (calculated)

PdF2 + Cd ⟶ Pd + CdF2
Formation energies (kcal/mol): PdF2 -86.2; Cd 0.0; Pd 0.0; CdF2 -168.6.
ΔE = 1×(0.0) + 1×(-168.6) − 1×(-86.2) − 1×(0.0) ≈ -82 ± 1.8 kcal/mol

5 SbF3 + 3 Nb ⟶ 5 Sb + 3 NbF5
Formation energies (kcal/mol): SbF3 -223.1; Nb 0.0; Sb 0.0; NbF5 -437.4.
ΔE = 5×(0.0) + 3×(-437.4) − 5×(-223.1) − 3×(0.0) ≈ -197 ± 10 kcal/mol

UF6 + IrF4: no products of lower energy found

PtTe2 + Li2Te: no products of lower energy found

2 ZrCl4 + Hf ⟶ HfCl4 + 2 ZrCl2
Formation energies (kcal/mol): ZrCl4 -236; Hf 0; HfCl4 -240; ZrCl2 -133.
ΔE = 1×(-240) + 2×(-133) − 2×(-236) − 1×(0) = -34 ± 5 kcal/mol

3 WCl4 + 4 La ⟶ 3 W + 4 LaCl3
Formation energies (kcal/mol): WCl4 -111.6; La 0.0; W 0.0; LaCl3 -257.1.
ΔE = 3×(0.0) + 4×(-257.1) − 3×(-111.6) − 4×(0.0) ≈ -694 ± 9 kcal/mol

CdCl2 + TiCl4: no products of lower energy found

ZrF4 + BeF2: no products of lower energy found

PtF4 + V ⟶ Pt + VF4
Formation energies (kcal/mol): PtF4 -145; V 0; Pt 0; VF4 -332.
ΔE = 1×(0) + 1×(-332) − 1×(-145) − 1×(0) = -187 ± 3 kcal/mol

Pm2Se3 + La2Se3: no products of lower energy found

* * *

## Crystal structure (±0.03 eV per atom)

Na2PdF4
Space group P2_1/c (No. 14), 14 atoms in the conventional cell
Cell: a = 3.381 Å, b = 5.560 Å, c = 9.911 Å, β = 93.81 °
Na ×4 at 0.7778 0.9587 0.3488; neighbours 6 F at 2.23–2.40 Å
Pd ×2 at 0.5000 0.5000 0.5000; neighbours 4 F at 1.96 Å
F ×4 at 0.7165 0.3215 0.6600; neighbours 1 Pd at 1.97 Å, 3 Na at 2.23–2.32 Å
F ×4 at 0.2815 0.1961 0.4272; neighbours 1 Pd at 1.96 Å, 3 Na at 2.25–2.40 Å
Volume 93.0 Å³ per formula unit, formation energy -16.21 eV per formula unit

* * *

## Lowest-energy products of mixtures of solids, 0 K

PdF2 + Mn ⟶ Pd + MnF2   -121 ± 1.8 kcal/mol
9 P2S3 + 18 Co ⟶ 2 CoS2 + P2S7 + 16 CoPS   -609 ± 30 kcal/mol
TlCl3 + NdCl3: no products of lower energy found
MnCl2 + EuCl2: no products of lower energy found
Cs2Te + Cr: no products of lower energy found
Co2S3 + 2 Al ⟶ 2 Co + Al2S3   -93 ± 6 kcal/mol
IrTe2 + RuTe2: no products of lower energy found
4 HBr + Ti ⟶ 2 H2 + TiBr4   -91 ± 11 kcal/mol

* * *

3 PdF2 + Re ⟶ 3 Pd + ReF6   -3.18 ± 0.2 eV
MnS + Co2S3: no products of lower energy found
3 MgCl2 + 2 Ce ⟶ 3 Mg + 2 CeCl3   -1.93 ± 0.2 eV
Sc2O3 + Mn: no products of lower energy found
4 SnF2 + 2 Hg2F2 ⟶ 4 Hg + Sn3F8 + SnF4   -2.39 ± 0.4 eV
RhCl3 + WCl6: no products of lower energy found
3 Na2O + 2 Lu ⟶ 6 Na + Lu2O3   -7.00 ± 0.2 eV
Pm2S3 + Ce ⟶ CeS + 2 PmS   -2.53 ± 0.2 eV
NdI3 + Zr: no products of lower energy found
3 PtS2 + 4 Lu ⟶ 3 Pt + 2 Lu2S3   -20.05 ± 0.4 eV

* * *

PdF2 + NdF3: no products of lower energy found
2 EuCl3 + Ni -> 2 EuCl2 + NiCl2   -107 ± 17 kJ/mol
Ho2Te3 + 2 Sc -> 2 HoTe + Sc2Te   -64 ± 30 kJ/mol

* * *

PdF2 + CoF3 ⟶ CoF2 + PdF3   −10 ± 5 kJ/mol
NiSe + Lu2Se3: no products of lower energy found
2 K2Se + IrSe2 ⟶ Ir + 4 KSe   −10 ± 30 kJ/mol
Sb2O3 + Al2O3: no products of lower energy found

* * *

PdF2 + 3 CsF ⟶ Cs3PdF5   -1.23 ± 0.07 eV
3 PdF2 + 2 Al ⟶ 3 Pd + 2 AlF3   -20.20 ± 0.2 eV

* * *

PdF2 + PF5: no products of lower energy found

2 HgSe + Fe -> 2 Hg + FeSe2
Formation energies (kJ/mol): HgSe −53; Fe 0; Hg 0; FeSe2 −123.
ΔE = 2×(0) + 1×(−123) − 2×(−53) − 1×(0) = −17 ± 18 kJ/mol

AsBr3 + 3 Tl -> As + 3 TlBr
Formation energies (kJ/mol): AsBr3 −186.5; Tl 0.0; As 0.0; TlBr −165.2.
ΔE = 1×(0.0) + 3×(−165.2) − 1×(−186.5) − 3×(0.0) ≈ −309 ± 13 kJ/mol

* * *

## Bond lengths by coordination number

bond  neighbours  average length, median (Å)  average length, middle 80% (Å)  crystals  example
Pd–F  4           1.96                        1.95–1.99                       26        SrPdF4
Pd–F  6           2.08                        1.90–2.17                       71        TlPdF3

* * *

## Reaction energies between solids at 0 K

PdF4 + CdF2 -> CdPdF6   -0.63 ± 0.06 eV
SrO + 3 BaO -> Ba3SrO4   0.29 ± 0.13 eV
5 In2S3 + Rb2S -> 2 RbIn5S8   -2.25 ± 0.6 eV